Crystal structures (computed, ±1.5 kcal/mol per atom)

### NpCu2Si2
Space group I4/mmm (No. 139), 10 atoms in the conventional cell
Cell: a = 3.963 Å, c = 9.962 Å
Np ×2 at 0.0000 0.0000 0.0000
Cu ×4 at 0.0000 0.5000 0.2500
Si ×4 at 0.0000 0.0000 0.3822
Volume 78.2 Å³ per formula unit, formation energy −53 kcal/mol

### Sr3Nd2B4O12
Space group Pna2_1 (No. 33), 84 atoms in the conventional cell
Cell: a = 7.262 Å, b = 8.752 Å, c = 16.490 Å
Sr ×4 at 0.6767 0.3510 0.9135
Sr ×4 at 0.9628 0.3300 0.7080
Sr ×4 at 0.6960 0.3517 0.1621
Nd ×4 at 0.9735 0.3280 0.3705
Nd ×4 at 0.6820 0.4667 0.5407
B ×4 at 0.9852 0.3714 0.0352
B ×4 at 0.2761 0.3552 0.5382
B ×4 at 0.3412 0.4368 0.2474
B ×4 at 0.3278 0.4508 0.8336
O ×4 at 0.3839 0.2614 0.0318
O ×4 at 0.0486 0.4274 0.1081
O ×4 at 0.0389 0.4471 0.9646
O ×4 at 0.2273 0.2793 0.6071
O ×4 at 0.2474 0.2794 0.4655
O ×4 at 0.6378 0.5069 0.0394
O ×4 at 0.2079 0.4693 0.3045
O ×4 at 0.4237 0.2943 0.2484
O ×4 at 0.6107 0.4627 0.6875
O ×4 at 0.8104 0.5041 0.2819
O ×4 at 0.3939 0.3050 0.8333
O ×4 at 0.6066 0.4439 0.3899
Volume 262.0 Å³ per formula unit, formation energy −1598 kcal/mol

### MgV2P2O8
Space group C2/c (No. 15), 104 atoms in the conventional cell
Cell: a = 15.948 Å, b = 4.706 Å, c = 17.186 Å, β = 116.23 °
Mg ×8 at 0.6663 0.1531 0.6663
V ×8 at 0.9105 0.7185 0.5395
V ×4 at 0.7500 0.2500 0.5000
V ×4 at 0.0000 0.3276 0.2500
P ×8 at 0.7753 0.7077 0.6318
P ×8 at 0.9783 0.2050 0.8796
O ×8 at 0.2654 0.5935 0.3882
O ×8 at 0.5738 0.8395 0.5732
O ×8 at 0.0850 0.2261 0.9395
O ×8 at 0.2795 0.1080 0.4487
O ×8 at 0.9424 0.3615 0.7941
O ×8 at 0.9574 0.1182 0.3636
O ×8 at 0.1242 0.2862 0.3566
O ×8 at 0.2679 0.6701 0.2109
Volume 144.6 Å³ per formula unit, formation energy −774 kcal/mol